# KCeP4O12 polymorphs (calculated, from a machine-learned potential, ±3 kcal/mol)

1) P2_1/c, 245.7 Å³ per formula unit, energy above the lowest 0.0 kcal/mol; a = 7.377 Å, b = 13.192 Å, c = 12.468 Å, β = 125.9 °
   K: 10 O at 2.64–3.47 Å
   Ce: 8 O at 2.44–2.54 Å
   P: 4 O at 1.48–1.60 Å
   O: 1 to 2 P at 1.48–1.60 Å, 0 to 1 Ce at 2.44–2.54 Å, 0 to 1 K at 2.64–3.47 Å

2) P2_1, 245.8 Å³ per formula unit, energy above the lowest 0.7 kcal/mol; a = 7.257 Å, b = 8.456 Å, c = 8.016 Å, β = 92.1 °
   K: 8 O at 2.77–3.11 Å
   Ce: 8 O at 2.39–2.53 Å
   P: 4 O at 1.48–1.60 Å
   O: 1 to 2 P at 1.48–1.60 Å, 0 to 1 Ce at 2.39–2.53 Å, 0 to 1 K at 2.77–3.11 Å

---

# Relaxed crystal structures (±0.05 eV/atom)

K5Cu2CeN12O24
Space group Pnnn (No. 48), 88 atoms in the conventional cell, origin choice 2
Cell: a = 10.266 Å, b = 10.322 Å, c = 10.863 Å
K ×4 at 0.5000 0.0000 0.0000; neighbours 12 O at 2.83–2.88 Å
K ×2 at 0.7500 0.7500 0.2500; neighbours 12 O at 2.75–3.30 Å
K ×2 at 0.7500 0.2500 0.7500; neighbours 12 O at 2.78–3.33 Å
K ×2 at 0.2500 0.7500 0.7500; neighbours 12 O at 2.79–3.17 Å
Ce ×2 at 0.2500 0.2500 0.2500; neighbours 12 O at 2.60–2.76 Å
Cu ×4 at 0.0000 0.5000 0.5000; neighbours 4 N at 2.03 Å
N ×8 at 0.8082 0.0313 0.9665; neighbours 2 O at 1.23–1.26 Å, 1 Cu at 2.03 Å
N ×8 at 0.0220 0.5360 0.7078; neighbours 2 O at 1.24–1.27 Å
N ×8 at 0.5363 0.6913 0.0282; neighbours 2 O at 1.23–1.25 Å, 1 Cu at 2.03 Å
O ×8 at 0.5217 0.2522 0.8880; neighbours 1 N at 1.23 Å, 3 K at 2.78–3.17 Å
O ×8 at 0.7490 0.3864 0.0281; neighbours 1 N at 1.23 Å, 3 K at 2.79–3.33 Å
O ×8 at 0.8879 0.9785 0.2599; neighbours 1 N at 1.24 Å, 3 K at 2.75–3.14 Å
O ×8 at 0.0316 0.3751 0.2300; neighbours 1 N at 1.27 Å, 1 Ce at 2.60 Å, 2 K at 2.83–3.17 Å
O ×8 at 0.2528 0.0187 0.1218; neighbours 1 N at 1.26 Å, 1 Ce at 2.76 Å, 2 K at 2.87–3.10 Å
O ×8 at 0.8779 0.7532 0.5284; neighbours 1 N at 1.25 Å, 1 Ce at 2.74 Å, 2 K at 2.86–3.30 Å
Volume 575.5 Å³ per formula unit, formation energy −0.767 eV/atom

CsYb3
Space group I4/mmm (No. 139), 8 atoms in the conventional cell
Cell: a = 5.967 Å, c = 11.426 Å
Cs ×2 at 0.5000 0.5000 0.5000; neighbours 12 Yb at 4.13–4.22 Å, 4 Cs at 5.97 Å
Yb ×4 at 0.5000 0.0000 0.7500; neighbours 4 Cs at 4.13 Å, 8 Yb at 4.13–4.22 Å
Yb ×2 at 0.0000 0.0000 0.5000; neighbours 8 Yb at 4.13 Å, 4 Cs at 4.22 Å
Volume 203.4 Å³ per formula unit, formation energy 0.212 eV/atom
Same arrangement of atoms: PrEr3

---

# Relaxed crystal structures (±0.03 eV per atom)

KCeNdMnO6
Space group F-43m (No. 216), 40 atoms in the conventional cell
Cell: a = 8.073 Å
K ×4 at 0.0000 0.5000 0.0000
Ce ×4 at 0.2500 0.2500 0.2500
Nd ×4 at 0.5000 0.5000 0.0000
Mn ×4 at 0.2500 0.7500 0.2500
O ×24 at 0.0176 0.2500 0.7500
Volume 131.5 Å³ per formula unit, formation energy -27.42 eV per formula unit
Same arrangement of atoms: NaEuInNbO6, KLaGaBiO6, BaCaHfNbO6, SrNiTbEuO6

KCeMo2O8
Space group I-4 (No. 82), 24 atoms in the conventional cell
Cell: a = 5.381 Å, c = 11.868 Å
K ×2 at 0.0000 0.0000 0.5000
Ce ×2 at 0.0000 0.5000 0.7500
Mo ×2 at 0.5000 0.5000 0.5000
Mo ×2 at 0.5000 0.0000 0.7500
O ×8 at 0.3747 0.7376 0.4135
O ×8 at 0.2646 0.8463 0.6727
Volume 171.8 Å³ per formula unit, formation energy -30.67 eV per formula unit
Same arrangement of atoms: NaNdMo2O8, AgYbMo2O8, NaNdW2O8, LiYMo2O8

K5Ni2CeN12O24
Space group Pn-3 (No. 201), 88 atoms in the conventional cell, origin choice 2
Cell: a = 10.412 Å
K ×4 at 0.0000 0.0000 0.5000
K ×6 at 0.7500 0.2500 0.2500
Ce ×2 at 0.7500 0.7500 0.7500
Ni ×4 at 0.5000 0.5000 0.0000
N ×24 at 0.0345 0.9720 0.1938
O ×24 at 0.1127 0.7502 0.4736
O ×24 at 0.7566 0.6222 0.9737
Volume 564.4 Å³ per formula unit, formation energy -36.75 eV per formula unit
Same arrangement of atoms: K5Ni2YN12O24

---

# K3Ce polymorphs (±7 meV/atom)

a) I4/mmm, 228.2 Å³ per formula unit, energy above the lowest 241 meV/atom; a = 5.899 Å, c = 13.113 Å
   K (0.500, 0.000, 0.750): 8 K at 4.17–4.41 Å, 4 Ce at 4.41 Å
   K (0.000, 0.000, 0.500): 4 Ce at 4.17 Å, 8 K at 4.41 Å
   Ce (0.000, 0.000, 0.000): 12 K at 4.17–4.41 Å

b) Cmcm, 227.9 Å³ per formula unit, energy above the lowest 0 meV/atom; a = 15.213 Å, b = 14.807 Å, c = 4.047 Å
   K (0.267, 0.377, 0.750): 9 K at 4.05–4.87 Å, 3 Ce at 4.11–4.75 Å
   K (0.500, 0.151, 0.750): 10 K at 4.05–4.92 Å, 2 Ce at 4.32 Å
   Ce (0.500, 0.409, 0.250): 4 Ce at 3.36–4.05 Å, 8 K at 4.11–4.75 Å

---

# Isostructural K2CeG5, G = Cl, Br and I, Pnma (No. 62) (±3 kJ/mol per atom)

- K2CeCl5: a 12.569 Å, b 8.729 Å, c 7.896 Å, formation energy -1962 kJ/mol
- K2CeBr5: a 13.208 Å, b 9.128 Å, c 8.343 Å, formation energy -1665 kJ/mol
- K2CeI5: a 14.181 Å, b 9.768 Å, c 8.994 Å, formation energy -1327 kJ/mol

---

# KCeF4 polymorphs (±4 kJ/mol)

A) Pnma, 91.2 Å³ per formula unit, relative energy 0.0 kJ/mol; a = 6.238 Å, b = 3.772 Å, c = 15.504 Å
   K (0.722, 0.250, 0.298): 9 F at 2.58–3.31 Å
   Ce (0.749, 0.750, 0.062): 9 F at 2.31–2.52 Å
   F (0.862, 0.750, 0.464): 3 Ce at 2.44–2.52 Å, 2 K at 3.31 Å
   F (0.005, 0.250, 0.060): 3 Ce at 2.44–2.47 Å, 1 K at 2.60 Å
   F (0.601, 0.250, 0.136): 2 Ce at 2.39 Å, 2 K at 2.58–2.62 Å
   F (0.912, 0.750, 0.196): 1 Ce at 2.31 Å, 4 K at 2.70–2.73 Å

B) P4/mmm, 99.0 Å³ per formula unit, relative energy 12.6 kJ/mol; a = 4.026 Å, c = 6.110 Å
   K (0.000, 0.000, 0.000): 8 F at 2.66 Å
   Ce (0.500, 0.500, 0.500): 8 F at 2.40 Å
   F (0.500, 0.000, 0.715): 2 Ce at 2.40 Å, 2 K at 2.66 Å

---

# Relaxed crystal structure (±5 kJ/mol per atom)

LaCeCo5Ni5
Space group Pmmm (No. 47), 12 atoms in the conventional cell
Cell: a = 3.972 Å, b = 4.990 Å, c = 8.545 Å
La ×1 at 0.0000 0.5000 0.5000; neighbours 10 Co at 2.87–3.19 Å, 8 Ni at 3.20 Å, 4 La at 3.97–4.99 Å, 4 Ce at 4.95 Å
Ce ×1 at 0.0000 0.0000 0.0000; neighbours 6 Co at 2.83–2.86 Å, 12 Ni at 3.15–3.19 Å, 4 Ce at 3.97–4.99 Å, 4 La at 4.95 Å
Co ×2 at 0.0000 0.0000 0.3348; neighbours 5 Co at 2.44–2.92 Å, 4 Ni at 2.46 Å, 1 Ce at 2.86 Å, 2 La at 2.87 Å
Co ×2 at 0.0000 0.5000 0.8435; neighbours 6 Ni at 2.39–2.47 Å, 3 Co at 2.68–2.92 Å, 2 Ce at 2.83 Å, 1 La at 2.94 Å
Co ×1 at 0.5000 0.0000 0.5000; neighbours 4 Co at 2.44 Å, 4 Ni at 2.50 Å, 4 La at 3.19 Å
Ni ×1 at 0.5000 0.5000 0.0000; neighbours 4 Co at 2.39 Å, 4 Ni at 2.45 Å, 4 Ce at 3.19 Å
Ni ×4 at 0.5000 0.2487 0.2462; neighbours 3 Ni at 2.45–2.51 Å, 5 Co at 2.46–2.50 Å, 2 Ce at 3.15 Å, 2 La at 3.20 Å
Volume 169.4 Å³ per formula unit, formation energy -156 kJ/mol

---

# LaCe3B24 polymorphs (±4 kcal/mol)

1) P4/mmm, 280.8 Å³ per formula unit, energy above the lowest 0.0 kcal/mol
   La: 24 B at 3.03 Å, 4 La at 4.13 Å, 2 Ce at 4.14 Å
   Ce: 24 B at 3.03 Å, 5 to 6 Ce at 4.12 Å, 0 to 1 La at 4.14 Å
   B: 5 B at 1.64–1.76 Å, 0 to 4 Ce at 3.03 Å, 0 to 4 La at 3.03 Å
2) Pmmm, 280.8 Å³ per formula unit, energy above the lowest 0.1 kcal/mol
   La: 24 B at 3.03 Å, 2 La at 4.13 Å, 4 Ce at 4.13 Å
   Ce: 24 B at 3.02–3.04 Å, 4 to 6 Ce at 4.12 Å, 0 to 2 La at 4.13 Å
   B: 5 B at 1.64–1.76 Å, 2 to 4 Ce at 3.02–3.04 Å, 0 to 2 La at 3.03 Å